# Crystal structures (calculated, from a machine-learned potential, ±1.2 kcal/mol per atom)

MgLa3Ti4O12
Space group Amm2 (No. 38), 40 atoms in the conventional cell
Cell: a = 7.895 Å, b = 7.722 Å, c = 7.698 Å
La ×2 at 0.5000 0.0000 0.7727; neighbours 10 O at 2.49–2.87 Å
La ×2 at 0.0000 0.0000 0.7330; neighbours 12 O at 2.51–3.33 Å
La ×2 at 0.5000 0.0000 0.2643; neighbours 12 O at 2.36–3.07 Å
Mg ×2 at 0.0000 0.0000 0.2288; neighbours 4 O at 2.12–2.17 Å
Ti ×8 at 0.2428 0.7502 0.5001; neighbours 6 O at 1.96–2.06 Å
O ×4 at 0.2994 0.0000 0.0372; neighbours 2 Ti at 2.00 Å, 3 La at 2.36–3.33 Å
O ×8 at 0.2525 0.8025 0.7489; neighbours 2 Ti at 1.96–1.98 Å, 3 La at 2.49–3.05 Å
O ×4 at 0.0000 0.6891 0.5296; neighbours 2 Ti at 1.99 Å, 1 Mg at 2.12 Å, 2 La at 2.71–2.87 Å
O ×4 at 0.5000 0.7959 0.4981; neighbours 2 Ti at 2.06 Å, 4 La at 2.39–3.07 Å
O ×4 at 0.1867 0.0000 0.4364; neighbours 2 Ti at 2.04 Å, 1 Mg at 2.17 Å, 2 La at 2.72–2.81 Å
Volume 234.7 Å³ per formula unit, formation energy -1575 kcal/mol

---

BaCaTi4O8
Space group P-31m (No. 162), 14 atoms in the conventional cell
Cell: a = 5.501 Å, c = 7.726 Å
Ba ×1 at 0.0000 0.0000 0.0000; neighbours 12 O at 2.97–3.18 Å
Ca ×1 at 0.0000 0.0000 0.5000; neighbours 6 O at 2.34 Å
Ti ×4 at 0.3333 0.6667 0.7582; neighbours 4 O at 1.87–1.92 Å
O ×6 at 0.3264 0.3264 0.6936; neighbours 2 Ti at 1.92 Å, 1 Ca at 2.34 Å, 1 Ba at 2.97 Å
O ×2 at 0.3333 0.6667 0.0000; neighbours 2 Ti at 1.87 Å, 3 Ba at 3.18 Å
Volume 202.5 Å³ per formula unit, formation energy -952 kcal/mol

---

Al2O3
Space group P2_1/c (No. 14), 20 atoms in the conventional cell
Cell: a = 5.327 Å, b = 8.223 Å, c = 5.407 Å, β = 118.44 °
Al ×4 at 0.4484 0.0430 0.7323; neighbours 5 O at 1.80–1.99 Å
Al ×4 at 0.0342 0.3439 0.7391; neighbours 4 O at 1.74–1.77 Å
O ×4 at 0.6741 0.1097 0.1062; neighbours 3 Al at 1.74–1.88 Å
O ×4 at 0.8202 0.7051 0.9007; neighbours 3 Al at 1.74–1.83 Å
O ×4 at 0.7505 0.4798 0.1723; neighbours 3 Al at 1.77–1.99 Å
Volume 52.1 Å³ per formula unit, formation energy -389 kcal/mol

---

NbCo2Zn
Space group Fm-3m (No. 225), 16 atoms in the conventional cell
Cell: a = 5.906 Å
Nb ×4 at 0.5000 0.5000 0.5000; neighbours 8 Co at 2.56 Å, 6 Zn at 2.95 Å
Zn ×4 at 0.0000 0.0000 0.0000; neighbours 8 Co at 2.56 Å, 6 Nb at 2.95 Å
Co ×8 at 0.2500 0.2500 0.7500; neighbours 4 Nb at 2.56 Å, 4 Zn at 2.56 Å, 6 Co at 2.95 Å
Volume 51.5 Å³ per formula unit, formation energy -20 kcal/mol

---

KSrCeWO6
Space group P4_2 (No. 77), 40 atoms in the conventional cell
Cell: a = 8.404 Å, c = 8.318 Å
K ×2 at 0.0000 0.0000 0.5014; neighbours 12 O at 2.71–3.27 Å
K ×2 at 0.5000 0.5000 0.5039; neighbours 12 O at 2.70–3.27 Å
Sr ×2 at 0.5000 0.0000 0.9459; neighbours 8 O at 2.47–2.81 Å
Sr ×2 at 0.0000 0.5000 0.0012; neighbours 8 O at 2.68–2.72 Å
Ce ×4 at 0.2549 0.7548 0.2432; neighbours 6 O at 2.27–2.43 Å
W ×4 at 0.7521 0.2520 0.7488; neighbours 6 O at 1.88–1.97 Å
O ×4 at 0.9724 0.2512 0.7998; neighbours 1 W at 1.90 Å, 1 Ce at 2.34 Å, 1 Sr at 2.69 Å, 2 K at 2.71–3.27 Å
O ×4 at 0.0217 0.2580 0.2144; neighbours 1 W at 1.96 Å, 1 Ce at 2.34 Å, 2 Sr at 2.70–2.81 Å, 2 K at 2.81–3.23 Å
O ×4 at 0.7064 0.2064 0.9759; neighbours 1 W at 1.97 Å, 1 Ce at 2.27 Å, 1 Sr at 2.47 Å, 2 K at 3.02 Å
O ×4 at 0.7101 0.7898 0.0288; neighbours 1 W at 1.88 Å, 1 Ce at 2.43 Å, 1 Sr at 2.59 Å, 2 K at 3.02 Å
O ×4 at 0.7476 0.4723 0.7991; neighbours 1 W at 1.90 Å, 1 Ce at 2.34 Å, 2 K at 2.70–3.23 Å, 1 Sr at 2.72 Å
O ×4 at 0.7613 0.5216 0.2138; neighbours 1 W at 1.96 Å, 1 Ce at 2.34 Å, 2 Sr at 2.68–2.79 Å, 2 K at 2.81–3.27 Å
Volume 146.9 Å³ per formula unit, formation energy -668 kcal/mol

---

LaCuCd2
Space group F-43m (No. 216), 16 atoms in the conventional cell
Cell: a = 7.077 Å
La ×4 at 0.0000 0.0000 0.0000; neighbours 10 Cd at 3.06–3.54 Å, 4 Cu at 3.06 Å, 12 La at 5.00 Å
Cd ×4 at 0.7500 0.7500 0.7500; neighbours 4 Cd at 3.06 Å, 4 La at 3.06 Å
Cd ×4 at 0.5000 0.5000 0.5000; neighbours 4 Cu at 3.06 Å, 4 Cd at 3.06 Å, 6 La at 3.54 Å
Cu ×4 at 0.2500 0.7500 0.7500; neighbours 4 La at 3.06 Å, 4 Cd at 3.06 Å
Volume 88.6 Å³ per formula unit, formation energy -22 kcal/mol